## Crystal structures (computed, ±0.05 eV per atom)

### XeF4
Space group P2_1/c (No. 14), 10 atoms in the conventional cell
Cell: a = 4.912 Å, b = 5.667 Å, c = 6.899 Å, β = 123.81 °
Xe ×2 at 0.0000 0.5000 0.0000; neighbours 4 F at 1.94 Å
F ×4 at 0.4240 0.6537 0.1450; neighbours 1 Xe at 1.94 Å
F ×4 at 0.0618 0.0230 0.8039; neighbours 1 Xe at 1.95 Å
Volume 79.8 Å³ per formula unit, formation energy -2.72 eV per formula unit

### Na4B2O5
Space group C2/c (No. 15), 44 atoms in the conventional cell
Cell: a = 10.584 Å, b = 7.947 Å, c = 6.206 Å, β = 110.39 °
Na ×8 at 0.1416 0.8267 0.7733; neighbours 6 O at 2.34–2.65 Å
Na ×8 at 0.1332 0.5363 0.4234; neighbours 5 O at 2.30–2.57 Å
B ×8 at 0.9088 0.1622 0.8329; neighbours 3 O at 1.36–1.44 Å
O ×4 at 0.0000 0.9288 0.2500; neighbours 2 B at 1.44 Å, 2 Na at 2.43 Å
O ×8 at 0.9553 0.6973 0.4603; neighbours 1 B at 1.36 Å, 5 Na at 2.31–2.57 Å
O ×8 at 0.2831 0.5984 0.7841; neighbours 1 B at 1.36 Å, 5 Na at 2.30–2.65 Å
Volume 122.3 Å³ per formula unit, formation energy -26.03 eV per formula unit

### GdSI
Space group P1 (No. 1), 9 atoms in the conventional cell
Cell: a = 3.996 Å, b = 9.001 Å, c = 9.777 Å, α = 115.84 °, β = 100.41 °, γ = 90.84 °
Gd ×1 at 0.0497 0.1359 0.8553; neighbours 3 S at 2.59–2.64 Å, 3 I at 3.13–3.18 Å
Gd ×1 at 0.5741 0.8009 0.9327; neighbours 5 S at 2.69–2.93 Å, 2 I at 3.24–3.27 Å
Gd ×1 at 0.7635 0.1505 0.3281; neighbours 3 S at 2.72–2.78 Å, 4 I at 3.05–3.57 Å
S ×1 at 0.9935 0.8159 0.7519; neighbours 3 Gd at 2.59–2.70 Å
S ×1 at 0.1844 0.9316 0.1744; neighbours 4 Gd at 2.72–2.89 Å
S ×1 at 0.6340 0.1611 0.0439; neighbours 4 Gd at 2.64–2.93 Å
I ×1 at 0.3231 0.4373 0.4422; neighbours 2 Gd at 3.05 Å
I ×1 at 0.4238 0.0668 0.5762; neighbours 4 Gd at 3.18–3.57 Å
I ×1 at 0.0539 0.5000 0.8953; neighbours 3 Gd at 3.13–3.27 Å
Volume 103.2 Å³ per formula unit, formation energy -5.63 eV per formula unit

### CsPm
Space group R-3m (No. 166), 6 atoms in the conventional cell
Cell: a = 3.839 Å, c = 22.432 Å
Cs ×3 at 0.6667 0.3333 0.3333; neighbours 6 Cs at 3.84 Å, 6 Pm at 4.35 Å
Pm ×3 at 0.0000 0.0000 0.5000; neighbours 6 Pm at 3.84 Å, 6 Cs at 4.35 Å
Volume 95.4 Å³ per formula unit, formation energy 1.32 eV per formula unit

### La2NiPt
Space group Amm2 (No. 38), 8 atoms in the conventional cell
Cell: a = 4.434 Å, b = 3.976 Å, c = 10.906 Å
La ×2 at 0.0000 0.0000 0.1380; neighbours 4 Pt at 3.05 Å, 3 Ni at 3.07–3.10 Å, 10 La at 3.73–4.43 Å
La ×2 at 0.5000 0.5000 0.3630; neighbours 4 Ni at 3.04 Å, 3 Pt at 3.08–3.10 Å, 10 La at 3.73–4.43 Å
Ni ×2 at 0.0000 0.0000 0.4199; neighbours 2 Pt at 2.81 Å, 7 La at 3.04–3.10 Å
Pt ×2 at 0.5000 0.5000 0.0789; neighbours 2 Ni at 2.81 Å, 7 La at 3.05–3.10 Å
Volume 96.1 Å³ per formula unit, formation energy -2.71 eV per formula unit

### CoLa2MnO6
Space group P2_1/c (No. 14), 20 atoms in the conventional cell
Cell: a = 5.495 Å, b = 5.489 Å, c = 9.487 Å, β = 125.23 °
La ×4 at 0.7441 0.4680 0.7501; neighbours 12 O at 2.41–3.23 Å
Mn ×2 at 0.5000 0.0000 0.5000; neighbours 6 O at 1.90 Å
Co ×2 at 0.0000 0.5000 0.5000; neighbours 6 O at 2.05 Å
O ×4 at 0.8096 0.0100 0.7401; neighbours 1 Mn at 1.90 Å, 1 Co at 2.05 Å, 4 La at 2.41–3.11 Å
O ×4 at 0.2667 0.2101 0.5370; neighbours 1 Mn at 1.90 Å, 1 Co at 2.05 Å, 4 La at 2.45–3.22 Å
O ×4 at 0.6707 0.2275 0.9626; neighbours 1 Mn at 1.90 Å, 1 Co at 2.05 Å, 4 La at 2.45–3.23 Å
Volume 116.9 Å³ per formula unit, formation energy -28.21 eV per formula unit